# Crystal structure (computed, ±6 kJ/mol per atom)

U2Rh2In
Space group P4/mbm (No. 127), 10 atoms in the conventional cell
Cell: a = 7.567 Å, c = 3.573 Å
U ×4 at 0.6686 0.8314 0.5000; neighbours 6 Rh at 2.75–2.92 Å, 4 In at 3.33 Å, 7 U at 3.57–3.98 Å
In ×2 at 0.0000 0.0000 0.0000; neighbours 4 Rh at 2.94 Å, 8 U at 3.33 Å
Rh ×4 at 0.8645 0.6355 0.0000; neighbours 6 U at 2.75–2.92 Å, 1 Rh at 2.90 Å, 2 In at 2.94 Å
Volume 102.3 Å³ per formula unit, formation energy -272 kJ/mol
Same arrangement of atoms: Tb2Au2Sn, Ce2Pd2In, Pr2Pd2In, Ho2Au2In